Relaxed crystal structures (computed, ±5 kJ/mol per atom)

CaMg6Hf
Space group P-6m2 (No. 187), 8 atoms in the conventional cell
Cell: a = 6.520 Å, c = 5.128 Å
Ca ×1 at 0.0000 0.0000 0.5000
Hf ×1 at 0.3333 0.6667 0.0000
Mg ×3 at 0.0100 0.5050 0.5000
Mg ×3 at 0.3464 0.1732 0.0000
Volume 188.8 Å³ per formula unit, formation energy 56 kJ/mol
Same arrangement of atoms: CaMg6Zr, NaMg6W

ErAu3Al7
Space group R-3c (No. 167), 66 atoms in the conventional cell
Cell: a = 7.975 Å, c = 20.885 Å
Er ×6 at 0.6667 0.3333 0.8333
Al ×36 at 0.8734 0.3435 0.6961
Al ×6 at 0.0000 0.0000 0.7500
Au ×18 at 0.3333 0.9923 0.9167
Volume 191.7 Å³ per formula unit, formation energy -565 kJ/mol
Same arrangement of atoms: TmAu3Al7, GdAu3Al7, TbAu3Al7, SmAu3Al7

CdBrO
Space group P2_1/c (No. 14), 12 atoms in the conventional cell
Cell: a = 5.218 Å, b = 7.628 Å, c = 6.525 Å, β = 114.65 °
Cd ×4 at 0.9558 0.8616 0.1730
Br ×4 at 0.3764 0.6140 0.2358
O ×4 at 0.8600 0.6228 0.2994
Volume 59.0 Å³ per formula unit, formation energy -175 kJ/mol